Ca3Fe2W2O12 polymorphs (computed, ±12 kJ/mol)

A) P1, 224.8 Å³ per formula unit, relative energy 1.5 kJ/mol; a = 5.423 Å, b = 5.424 Å, c = 9.361 Å, α = 73.2 °, β = 73.2 °, γ = 60.0 °
   Ca: 12 O at 2.32–3.13 Å
   Fe: 6 O at 1.93–2.09 Å
   W: 6 O at 1.84–1.99 Å
   O: 1 Fe at 1.93–2.09 Å, 1 W at 1.84–1.99 Å, 2 to 4 Ca at 2.32–3.13 Å
B) Pm, 224.3 Å³ per formula unit, relative energy 0.0 kJ/mol; a = 5.421 Å, b = 5.425 Å, c = 7.627 Å, β = 90.2 °
   Ca: 12 O at 2.31–3.11 Å
   Fe: 6 O at 1.96–2.03 Å
   W: 6 O at 1.82–2.02 Å
   O: 1 Fe at 1.96–2.03 Å, 1 W at 1.82–2.02 Å, 2 to 4 Ca at 2.31–3.11 Å

* * *

Ca3GeO polymorphs (±7 meV/atom)

a) Pm-3m, 103.9 Å³ per formula unit, relative energy 2 meV/atom; a = 4.701 Å
   Ca (0.500, 0.500, 0.000): 2 O at 2.35 Å, 4 Ge at 3.32 Å
   Ge (0.000, 0.000, 0.000): 12 Ca at 3.32 Å
   O (0.500, 0.500, 0.500): 6 Ca at 2.35 Å
b) Imma, 104.0 Å³ per formula unit, relative energy 0 meV/atom; a = 6.642 Å, b = 9.394 Å, c = 6.668 Å
   Ca (0.250, 0.480, 0.750): 2 O at 2.36 Å, 4 Ge at 3.19–3.46 Å
   Ca (0.000, 0.250, 0.039): 2 O at 2.36 Å, 4 Ge at 3.08–3.59 Å
   Ge (0.500, 0.750, 0.001): 12 Ca at 3.08–3.59 Å
   O (0.000, 0.000, 0.000): 6 Ca at 2.36 Å

* * *

Ca3In2N4 polymorphs (±1.4 kcal/mol)

1) Pnna, 144.9 Å³ per formula unit, relative energy 18.5 kcal/mol; a = 5.958 Å, b = 10.793 Å, c = 9.013 Å
   Ca (0.608, 0.656, 0.908): 5 N at 2.34–2.86 Å
   Ca (0.750, 0.000, 0.898): 6 N at 2.55–2.78 Å
   In (0.750, 0.000, 0.239): 4 N at 2.16 Å, 2 In at 2.77 Å
   In (0.643, 0.750, 0.250): 4 N at 2.15–2.30 Å, 2 In at 2.77 Å
   N (0.915, 0.854, 0.117): 2 In at 2.16–2.30 Å, 4 Ca at 2.43–2.86 Å
   N (0.473, 0.906, 0.348): 2 In at 2.15–2.17 Å, 4 Ca at 2.34–2.79 Å

2) C2/c, 139.9 Å³ per formula unit, relative energy 0.0 kcal/mol; a = 10.942 Å, b = 8.663 Å, c = 5.903 Å, β = 90.5 °
   Ca (0.111, 0.132, 0.455): 6 N at 2.41–3.14 Å
   Ca (0.000, 0.391, 0.750): 6 N at 2.38–2.70 Å
   In (0.800, 0.621, 0.886): 4 N at 2.13–2.25 Å, 1 In at 2.83 Å
   N (0.108, 0.164, 0.986): 2 In at 2.21–2.25 Å, 5 Ca at 2.45–3.14 Å
   N (0.851, 0.594, 0.540): 2 In at 2.13 Å, 4 Ca at 2.38–2.70 Å

* * *

Ca3Mg polymorphs (±7 meV/atom)

a) Pm-3m, 146.8 Å³ per formula unit, energy above the lowest 0 meV/atom; a = 5.275 Å
   Ca (0.000, 0.500, 0.500): 8 Ca at 3.73 Å, 4 Mg at 3.73 Å
   Mg (0.000, 0.000, 0.000): 12 Ca at 3.73 Å

b) I4/mmm, 147.5 Å³ per formula unit, energy above the lowest 15 meV/atom; a = 5.269 Å, c = 10.626 Å
   Ca (0.500, 0.500, 0.000): 4 Mg at 3.73 Å, 8 Ca at 3.74 Å
   Ca (0.000, 0.500, 0.750): 8 Ca at 3.73–3.74 Å, 4 Mg at 3.74 Å
   Mg (0.500, 0.500, 0.500): 12 Ca at 3.73–3.74 Å

c) P-6m2, 152.7 Å³ per formula unit, energy above the lowest 42 meV/atom; a = 3.856 Å, c = 11.863 Å
   Ca (0.667, 0.333, 0.000): 12 Ca at 3.86–3.92 Å
   Ca (0.000, 0.000, 0.272): 3 Mg at 3.50 Å, 9 Ca at 3.86–3.92 Å
   Mg (0.667, 0.333, 0.500): 6 Ca at 3.50 Å

d) Immm, 149.3 Å³ per formula unit, energy above the lowest 1 meV/atom; a = 4.116 Å, b = 6.025 Å, c = 12.037 Å
   Ca (0.500, 0.500, 0.500): 4 Mg at 3.65 Å, 10 Ca at 3.90–4.12 Å
   Ca (0.000, 0.500, 0.776): 2 Mg at 3.40 Å, 10 Ca at 3.70–4.12 Å
   Mg (0.500, 0.500, 0.000): 8 Ca at 3.40–3.65 Å

* * *

Ca3Mn2N4 polymorphs

a) Pnna, 123.0 Å³ per formula unit, relative energy 0 meV/atom
   Ca: 6 N at 2.39–3.11 Å
   Mn: 4 N at 1.85–2.06 Å, 2 Mn at 2.50 Å
   N: 2 Mn at 1.85–2.06 Å, 4 to 5 Ca at 2.39–3.11 Å

b) P-1, 121.5 Å³ per formula unit, relative energy 44 meV/atom
   Ca: 6 N at 2.42–2.86 Å
   Mn: 4 N at 1.83–2.11 Å, 1 Mn at 2.45–2.50 Å
   N: 2 Mn at 1.83–2.11 Å, 4 to 5 Ca at 2.42–2.86 Å

* * *

Ca3Mn2O7 polymorphs (±1.9 kcal/mol)

1) P2_1, 155.6 Å³ per formula unit, energy above the lowest 63.9 kcal/mol; a = 5.031 Å, b = 10.213 Å, c = 6.554 Å, β = 112.5 °
   Ca: 8 O at 2.26–3.14 Å
   Mn: 5 O at 1.76–1.91 Å
   O: 1 to 2 Mn at 1.76–1.91 Å, 3 to 4 Ca at 2.26–3.14 Å
2) Cmc2_1, 132.1 Å³ per formula unit, energy above the lowest 0.0 kcal/mol; a = 19.341 Å, b = 5.224 Å, c = 5.230 Å
   Ca: 9 to 12 O at 2.27–3.07 Å
   Mn: 6 O at 1.88–1.92 Å
   O: 1 to 2 Mn at 1.88–1.92 Å, 4 to 5 Ca at 2.27–3.07 Å
3) Cmcm, 132.1 Å³ per formula unit, energy above the lowest 2.0 kcal/mol; a = 19.032 Å, b = 5.315 Å, c = 5.224 Å
   Ca: 9 to 12 O at 2.28–2.99 Å
   Mn: 6 O at 1.87–1.91 Å
   O: 1 to 2 Mn at 1.87–1.91 Å, 4 to 5 Ca at 2.28–2.99 Å
4) I4/mmm, 132.0 Å³ per formula unit, energy above the lowest 6.0 kcal/mol; a = 3.709 Å, c = 19.185 Å
   Ca: 9 to 12 O at 2.28–2.64 Å
   Mn: 6 O at 1.85–1.91 Å
   O: 1 to 2 Mn at 1.85–1.91 Å, 4 to 5 Ca at 2.28–2.64 Å